Crystal structures (computed, machine-learned potential, ±0.05 eV/atom)

Ag2F
Space group P-3m1 (No. 164), 3 atoms in the conventional cell
Cell: a = 2.971 Å, c = 5.677 Å
Ag ×2 at 0.3333 0.6667 0.6946
F ×1 at 0.0000 0.0000 0.0000
Volume 43.4 Å³ per formula unit, formation energy −0.739 eV/atom

NaZnB3H12
Space group P2_1/c (No. 14), 68 atoms in the conventional cell
Cell: a = 9.266 Å, b = 4.341 Å, c = 16.136 Å, β = 102.01 °
Na ×4 at 0.1993 0.3741 0.3471
Zn ×4 at 0.7330 0.2443 0.4026
B ×4 at 0.1723 0.6218 0.9632
B ×4 at 0.8476 0.1988 0.7952
B ×4 at 0.4985 0.3585 0.3745
H ×4 at 0.2628 0.6443 0.9196
H ×4 at 0.1494 0.8797 0.9913
H ×4 at 0.2241 0.4352 0.0209
H ×4 at 0.0547 0.5187 0.9296
H ×4 at 0.7664 0.0835 0.7352
H ×4 at 0.7866 0.4410 0.8126
H ×4 at 0.9637 0.2869 0.7820
H ×4 at 0.8717 0.0149 0.8551
H ×4 at 0.5999 0.5529 0.3960
H ×4 at 0.4337 0.3519 0.4317
H ×4 at 0.5443 0.0929 0.3660
H ×4 at 0.4322 0.4389 0.3058
Volume 158.7 Å³ per formula unit, formation energy −0.163 eV/atom

Sr2Mg
Space group P6_3/mmc (No. 194), 6 atoms in the conventional cell
Cell: a = 4.158 Å, c = 17.886 Å
Sr ×4 at 0.6667 0.3333 0.4015
Mg ×2 at 0.3333 0.6667 0.2500
Volume 133.9 Å³ per formula unit, formation energy 0.086 eV/atom

Eu3Ta
Space group Fm-3m (No. 225), 16 atoms in the conventional cell
Cell: a = 7.964 Å
Eu ×8 at 0.2500 0.7500 0.7500
Eu ×4 at 0.5000 0.0000 0.0000
Ta ×4 at 0.0000 0.0000 0.0000
Volume 126.3 Å³ per formula unit, formation energy 0.776 eV/atom